# Relaxed crystal structures (computed, ±0.7 kcal/mol per atom)

CrWO4
Space group Cmmm (No. 65), 12 atoms in the conventional cell
Cell: a = 6.447 Å, b = 6.689 Å, c = 2.894 Å
Cr ×2 at 0.0000 0.0000 0.0000
W ×2 at 0.5000 0.0000 0.5000
O ×4 at 0.0000 0.7059 0.0000
O ×4 at 0.2054 0.0000 0.5000
Volume 62.4 Å³ per formula unit, formation energy -308 kcal/mol

CrW2O8
Space group P2/c (No. 13), 22 atoms in the conventional cell
Cell: a = 4.828 Å, b = 5.670 Å, c = 10.166 Å, β = 118.23 °
Cr ×2 at 0.0000 0.3332 0.2500
W ×4 at 0.2239 0.1827 0.9848
O ×4 at 0.7915 0.3425 0.3624
O ×4 at 0.3049 0.8922 0.8888
O ×4 at 0.2585 0.5868 0.3753
O ×4 at 0.8185 0.8834 0.3849
Volume 122.6 Å³ per formula unit, formation energy -518 kcal/mol

CrWO6
Space group Cm (No. 8), 16 atoms in the conventional cell
Cell: a = 8.934 Å, b = 5.267 Å, c = 5.123 Å, β = 124.06 °
Cr ×2 at 0.4878 0.0000 0.4764
W ×2 at 0.9648 0.0000 0.9800
O ×2 at 0.7436 0.0000 0.8893
O ×2 at 0.2696 0.0000 0.2288
O ×4 at 0.4596 0.7562 0.7572
O ×4 at 0.5530 0.7544 0.3598
Volume 99.8 Å³ per formula unit, formation energy -319 kcal/mol

CrWO6
Space group R3 (No. 146), 24 atoms in the conventional cell
Cell: a = 4.974 Å, c = 13.230 Å
Cr ×3 at 0.6667 0.3333 0.8138
W ×3 at 0.3333 0.6667 0.6472
O ×9 at 0.3925 0.0092 0.7057
O ×9 at 0.9336 0.6558 0.8676
Volume 94.5 Å³ per formula unit, formation energy -322 kcal/mol